## Crystal structures of N2S3 (calculated, ±7 meV/atom)

a) P1, 239.7 Å³ per formula unit, relative energy 0 meV/atom; a = 4.023 Å, b = 6.532 Å, c = 19.034 Å, α = 90.1 °, β = 90.2 °, γ = 106.5 °
   S: 1 to 2 S at 1.92 Å
   N: 1 N at 1.10 Å

b) Pmn2_1, 88.0 Å³ per formula unit, relative energy 430 meV/atom; a = 8.669 Å, b = 4.935 Å, c = 4.113 Å
   S: 2 N at 1.67–1.75 Å
   N: 3 S at 1.67–1.75 Å